## Crystal structures (computed, ±0.05 eV/atom)

Li6Mn3SnP6O24
Space group P1 (No. 1), 40 atoms in the conventional cell
Cell: a = 8.268 Å, b = 8.281 Å, c = 8.795 Å, α = 115.74 °, β = 90.36 °, γ = 119.22 °
Li ×1 at 0.0663 0.3707 0.1074; neighbours 4 O at 1.86–2.06 Å
Li ×1 at 0.4219 0.1663 0.2746; neighbours 5 O at 1.88–2.44 Å
Li ×1 at 0.2594 0.7014 0.4137; neighbours 4 O at 1.92–2.30 Å
Li ×1 at 0.6604 0.9323 0.8574; neighbours 4 O at 1.95–2.07 Å
Li ×1 at 0.9177 0.5833 0.8577; neighbours 4 O at 1.96–1.99 Å
Li ×1 at 0.2715 0.1831 0.8682; neighbours 4 O at 1.93–2.11 Å
Mn ×1 at 0.1480 0.2845 0.4291; neighbours 6 O at 1.86–2.21 Å
Mn ×1 at 0.3515 0.6843 0.0276; neighbours 6 O at 1.87–2.24 Å
Mn ×1 at 0.6529 0.2999 0.9474; neighbours 6 O at 2.11–2.19 Å
Sn ×1 at 0.8533 0.7045 0.5525; neighbours 6 O at 2.00–2.08 Å
P ×1 at 0.0563 0.7808 0.2325; neighbours 4 O at 1.51–1.58 Å
P ×1 at 0.4597 0.5005 0.2366; neighbours 4 O at 1.52–1.56 Å
P ×1 at 0.7558 0.1987 0.2439; neighbours 4 O at 1.52–1.55 Å
P ×1 at 0.9644 0.1980 0.7384; neighbours 4 O at 1.51–1.57 Å
P ×1 at 0.2435 0.7830 0.7516; neighbours 4 O at 1.51–1.57 Å
P ×1 at 0.5220 0.4821 0.7245; neighbours 4 O at 1.51–1.56 Å
O ×1 at 0.4962 0.6618 0.8525; neighbours 1 P at 1.54 Å, 1 Li at 1.95 Å, 1 Mn at 1.96 Å
O ×1 at 0.1394 0.3301 0.9003; neighbours 1 P at 1.55 Å, 2 Li at 1.86–1.94 Å, 1 Mn at 2.24 Å
O ×1 at 0.2625 0.4281 0.2814; neighbours 1 P at 1.56 Å, 2 Li at 1.95–2.06 Å, 1 Mn at 2.06 Å
O ×1 at 0.1977 0.7161 0.8931; neighbours 1 P at 1.55 Å, 1 Mn at 1.91 Å, 1 Li at 1.97 Å
O ×1 at 0.6208 0.6388 0.4062; neighbours 1 P at 1.52 Å, 1 Sn at 2.00 Å
O ×1 at 0.4885 0.6399 0.1575; neighbours 1 P at 1.52 Å, 1 Mn at 1.87 Å
O ×1 at 0.8990 0.1549 0.2970; neighbours 1 P at 1.52 Å, 1 Mn at 1.86 Å
O ×1 at 0.5473 0.0167 0.1911; neighbours 1 P at 1.52 Å, 1 Li at 1.90 Å, 1 Mn at 2.11 Å
O ×1 at 0.0387 0.1798 0.5791; neighbours 1 P at 1.51 Å, 1 Mn at 1.89 Å
O ×1 at 0.1907 0.6912 0.1930; neighbours 1 P at 1.58 Å, 2 Li at 1.97–2.06 Å, 1 Mn at 1.98 Å
O ×1 at 0.8471 0.9683 0.7152; neighbours 1 P at 1.57 Å, 1 Li at 1.98 Å, 1 Sn at 2.05 Å
O ×1 at 0.1849 0.5935 0.5723; neighbours 1 P at 1.51 Å, 1 Li at 1.92 Å, 1 Mn at 2.16 Å
O ×1 at 0.7715 0.3968 0.3949; neighbours 1 P at 1.54 Å, 1 Sn at 2.03 Å, 1 Li at 2.44 Å
O ×1 at 0.1591 0.0030 0.2577; neighbours 1 P at 1.51 Å, 1 Li at 1.88 Å, 1 Mn at 2.21 Å
O ×1 at 0.8379 0.2866 0.7713; neighbours 1 P at 1.51 Å, 1 Li at 1.96 Å, 1 Mn at 2.19 Å
O ×1 at 0.0327 0.7856 0.4094; neighbours 1 P at 1.55 Å, 1 Sn at 2.00 Å, 1 Li at 2.30 Å
O ×1 at 0.4513 0.9615 0.8009; neighbours 1 P at 1.51 Å, 1 Li at 1.95 Å, 1 Mn at 2.14 Å
O ×1 at 0.1094 0.8640 0.7423; neighbours 1 P at 1.57 Å, 1 Li at 2.00 Å, 1 Sn at 2.08 Å
O ×1 at 0.4830 0.3254 0.7852; neighbours 1 P at 1.51 Å, 1 Li at 1.93 Å, 1 Mn at 2.14 Å
O ×1 at 0.4005 0.3760 0.5373; neighbours 1 P at 1.53 Å, 1 Mn at 1.91 Å, 1 Li at 2.28 Å
O ×1 at 0.8010 0.2283 0.0839; neighbours 1 P at 1.55 Å, 2 Li at 1.87–2.07 Å, 1 Mn at 2.15 Å
O ×1 at 0.7365 0.5959 0.7199; neighbours 1 P at 1.56 Å, 1 Li at 1.99 Å, 1 Sn at 2.06 Å
O ×1 at 0.8699 0.6284 0.0865; neighbours 1 P at 1.51 Å, 1 Li at 1.96 Å, 1 Mn at 2.11 Å
O ×1 at 0.4527 0.2988 0.1092; neighbours 1 P at 1.53 Å, 2 Li at 2.11 Å, 1 Mn at 2.19 Å
Volume 454.8 Å³ per formula unit, formation energy -2.483 eV/atom

---

Ca2ZnSn
Space group Fm-3m (No. 225), 16 atoms in the conventional cell
Cell: a = 7.509 Å
Ca ×8 at 0.7500 0.2500 0.7500; neighbours 4 Sn at 3.25 Å, 4 Zn at 3.25 Å, 6 Ca at 3.75 Å
Zn ×4 at 0.0000 0.0000 0.5000; neighbours 8 Ca at 3.25 Å
Sn ×4 at 0.0000 0.5000 0.5000; neighbours 8 Ca at 3.25 Å
Volume 105.9 Å³ per formula unit, formation energy -0.514 eV/atom
Same arrangement of atoms: Gd2AgTl, Nd2CdTl, Yb2AgHg, Ca2HgBi

---

Lu2AgAu
Space group Fm-3m (No. 225), 16 atoms in the conventional cell
Cell: a = 6.993 Å
Lu ×8 at 0.7500 0.7500 0.7500; neighbours 4 Ag at 3.03 Å, 4 Au at 3.03 Å, 6 Lu at 3.50 Å
Ag ×4 at 0.5000 0.5000 0.5000; neighbours 8 Lu at 3.03 Å, 6 Au at 3.50 Å
Au ×4 at 0.0000 0.0000 0.0000; neighbours 8 Lu at 3.03 Å, 6 Ag at 3.50 Å
Volume 85.5 Å³ per formula unit, formation energy -0.595 eV/atom
Same arrangement of atoms: Li2PtTl, LiScRh2, MgTm2Ir, NaPd2Sn

---

Co3AlSi3O12
Space group Ia-3 (No. 206), 152 atoms in the conventional cell
Cell: a = 11.261 Å
Al ×8 at 0.0000 0.0000 0.0000; neighbours 6 O at 1.86 Å
Co ×24 at 0.0000 0.2500 0.6351; neighbours 8 O at 2.04–2.26 Å
Si ×24 at 0.5000 0.7500 0.3743; neighbours 4 O at 1.62–1.64 Å
O ×48 at 0.0857 0.1830 0.2799; neighbours 1 Si at 1.62 Å, 2 Co at 2.04–2.16 Å
O ×48 at 0.0529 0.1529 0.9686; neighbours 1 Si at 1.64 Å, 1 Al at 1.86 Å, 2 Co at 2.25 Å
Volume 178.5 Å³ per formula unit, formation energy -2.116 eV/atom
Same arrangement of atoms: Mn3AlSi3O12, AlFe3Si3O12

---

P
Space group Im-3m (No. 229), 2 atoms in the conventional cell
Cell: a = 3.035 Å
P ×2 at 0.0000 0.0000 0.0000
Volume 14.0 Å³ per formula unit, formation energy 0.768 eV/atom
Same arrangement of atoms: He

---

Li4Be3As3BrO12
Space group P-43n (No. 218), 46 atoms in the conventional cell
Cell: a = 8.247 Å
Li ×8 at 0.1786 0.1786 0.1786; neighbours 3 O at 1.95 Å, 1 Br at 2.55 Å
Be ×6 at 0.2500 0.0000 0.5000; neighbours 4 O at 1.63 Å
As ×6 at 0.2500 0.5000 0.0000; neighbours 4 O at 1.68 Å
Br ×2 at 0.0000 0.0000 0.0000; neighbours 4 Li at 2.55 Å
O ×24 at 0.1418 0.1370 0.4083; neighbours 1 Be at 1.63 Å, 1 As at 1.68 Å, 1 Li at 1.95 Å
Volume 280.4 Å³ per formula unit, formation energy -2.263 eV/atom
Same arrangement of atoms: Li4Ga3Si3IO12, Na4Al3Si3ClO12, Na4Ga3Si3ClO12, Li4Be3P3IO12

---

KLi3
Space group I4/mmm (No. 139), 8 atoms in the conventional cell
Cell: a = 5.118 Å, c = 9.885 Å
K ×2 at 0.0000 0.0000 0.0000; neighbours 12 Li at 3.56–3.62 Å
Li ×4 at 0.5000 0.0000 0.7500; neighbours 4 K at 3.56 Å
Li ×2 at 0.0000 0.0000 0.5000; neighbours 4 K at 3.62 Å
Volume 129.4 Å³ per formula unit, formation energy 0.163 eV/atom
Same arrangement of atoms: NaLi3

---

Bi2VO5
Space group Cmcm (No. 63), 96 atoms in the conventional cell
Cell: a = 16.342 Å, b = 14.834 Å, c = 5.384 Å
V ×8 at 0.3320 0.7527 0.7500; neighbours 5 O at 1.64–2.11 Å
V ×4 at 0.5000 0.2633 0.7500; neighbours 5 O at 1.66–1.99 Å
Bi ×8 at 0.3373 0.5876 0.2500; neighbours 6 O at 2.18–2.49 Å
Bi ×8 at 0.8358 0.4202 0.2500; neighbours 7 O at 2.18–2.89 Å
Bi ×4 at 0.5000 0.0850 0.2500; neighbours 8 O at 2.25–2.87 Å
Bi ×4 at 0.5000 0.3963 0.2500; neighbours 8 O at 2.35–2.56 Å
O ×8 at 0.9213 0.5000 0.5000; neighbours 4 Bi at 2.25–2.27 Å
O ×8 at 0.4060 0.5000 0.5000; neighbours 4 Bi at 2.18–2.56 Å
O ×8 at 0.7603 0.5000 0.5000; neighbours 4 Bi at 2.18–2.46 Å
O ×16 at 0.5824 0.3027 0.4995; neighbours 2 V at 1.99–2.11 Å, 2 Bi at 2.35–2.49 Å
O ×8 at 0.2500 0.7500 0.5000; neighbours 2 V at 1.90 Å
O ×4 at 0.5000 0.8483 0.2500; neighbours 1 V at 1.66 Å, 4 Bi at 2.87–2.89 Å
O ×8 at 0.1430 0.3597 0.7500; neighbours 1 V at 1.64 Å, 3 Bi at 2.48–2.86 Å
Volume 108.8 Å³ per formula unit, formation energy -1.623 eV/atom